Relaxed crystal structure (calculated, machine-learned potential, ±0.7 kcal/mol per atom)

### Ba4Pb3BiO12
Space group C2/m (No. 12), 40 atoms in the conventional cell
Cell: a = 10.453 Å, b = 6.024 Å, c = 10.453 Å, β = 108.96 °
Ba ×4 at 0.6232 0.0000 0.3720; neighbours 12 O at 2.75–3.34 Å
Ba ×4 at 0.6240 0.5000 0.8753; neighbours 12 O at 2.71–3.35 Å
Bi ×2 at 0.5000 0.5000 0.5000; neighbours 6 O at 2.13 Å
Pb ×2 at 0.5000 0.0000 0.0000; neighbours 6 O at 2.15 Å
Pb ×4 at 0.7511 0.0000 0.7517; neighbours 6 O at 2.14–2.18 Å
O ×8 at 0.8895 0.2485 0.3640; neighbours 1 Bi at 2.13 Å, 1 Pb at 2.18 Å, 4 Ba at 2.85–3.19 Å
O ×8 at 0.8905 0.7493 0.8591; neighbours 2 Pb at 2.14 Å, 4 Ba at 2.81–3.22 Å
O ×4 at 0.8503 0.0000 0.5975; neighbours 1 Bi at 2.13 Å, 1 Pb at 2.18 Å, 4 Ba at 2.75–3.35 Å
O ×4 at 0.8477 0.5000 0.0979; neighbours 2 Pb at 2.14 Å, 4 Ba at 2.71–3.34 Å
Volume 311.3 Å³ per formula unit, formation energy -912 kcal/mol